## Crystal structure (computed, ±0.7 kcal/mol per atom)

### NaIn2Ta2P5SO24
Space group P1 (No. 1), 105 atoms in the conventional cell
Cell: a = 8.601 Å, b = 8.610 Å, c = 22.615 Å, α = 89.92 °, β = 90.00 °, γ = 60.18 °
Na: neighbours 6 O at 2.39–2.69 Å
Ta: neighbours 6 O at 1.88–2.13 Å
In: neighbours 6 O at 2.02–2.19 Å
P: neighbours 4 O at 1.48–1.59 Å
S: neighbours 4 O at 1.44–1.50 Å
O: neighbours 0 to 1 P at 1.48–1.59 Å, 0 to 1 Ta at 1.88–2.13 Å, 0 to 1 S at 1.44–1.50 Å, 0 to 1 In at 2.02–2.19 Å, 0 to 1 Na at 2.39–2.69 Å
Volume 484.3 Å³ per formula unit, formation energy -2000 kcal/mol

* * *

## Crystal structures (±0.05 eV/atom)

MnNi2Ga
Space group P4/mmm (No. 123), 4 atoms in the conventional cell
Cell: a = 3.859 Å, c = 3.283 Å
Mn ×1 at 0.5000 0.5000 0.0000; neighbours 8 Ni at 2.53 Å, 4 Ga at 2.73 Å, 2 Mn at 3.28 Å
Ga ×1 at 0.0000 0.0000 0.0000; neighbours 8 Ni at 2.53 Å, 4 Mn at 2.73 Å
Ni ×2 at 0.5000 0.0000 0.5000; neighbours 4 Mn at 2.53 Å, 4 Ga at 2.53 Å, 4 Ni at 2.73 Å
Volume 48.9 Å³ per formula unit, formation energy -0.356 eV/atom
Same arrangement of atoms: ScAgHg2, MgZrCd2

K2PtP4ClO11
Space group P-1 (No. 2), 38 atoms in the conventional cell
Cell: a = 7.944 Å, b = 9.511 Å, c = 9.798 Å, α = 116.57 °, β = 110.61 °, γ = 91.36 °
K ×2 at 0.8029 0.2416 0.7882; neighbours 7 O at 2.65–3.32 Å, 1 Cl at 3.99 Å
K ×2 at 0.2206 0.0605 0.0159; neighbours 8 O at 2.55–3.31 Å, 1 Cl at 3.10 Å
P ×2 at 0.2765 0.2090 0.4612; neighbours 3 O at 1.48–1.62 Å, 1 Pt at 2.29 Å
P ×2 at 0.2738 0.8348 0.6526; neighbours 4 O at 1.46–1.62 Å
P ×2 at 0.7505 0.8428 0.2910; neighbours 4 O at 1.47–1.61 Å
P ×2 at 0.9599 0.3524 0.2865; neighbours 3 O at 1.47–1.59 Å, 1 Pt at 2.30 Å
Pt ×2 at 0.2580 0.4578 0.4836; neighbours 2 O at 2.03–2.15 Å, 2 P at 2.29 Å, 2 Cl at 2.30–2.65 Å
Cl ×2 at 0.3942 0.4120 0.3000; neighbours 2 Pt at 2.30–2.65 Å, 2 K at 3.10–3.99 Å
O ×2 at 0.1989 0.0781 0.2856; neighbours 1 P at 1.48 Å, 3 K at 2.64–3.31 Å
O ×2 at 0.4704 0.2056 0.5674; neighbours 1 P at 1.54 Å, 1 K at 2.65 Å
O ×2 at 0.1581 0.1971 0.5621; neighbours 2 P at 1.58–1.62 Å
O ×2 at 0.1066 0.7971 0.6978; neighbours 2 P at 1.59–1.62 Å, 1 K at 2.78 Å
O ×2 at 0.2512 0.6877 0.4942; neighbours 1 P at 1.50 Å, 1 Pt at 2.15 Å, 1 K at 3.02 Å
O ×2 at 0.2165 0.9651 0.5960; neighbours 2 P at 1.59–1.61 Å, 1 K at 3.32 Å
O ×2 at 0.5452 0.7660 0.2065; neighbours 1 P at 1.53 Å, 1 K at 2.78 Å
O ×2 at 0.8486 0.8036 0.1810; neighbours 1 P at 1.47 Å, 2 K at 2.69–2.74 Å
O ×2 at 0.8460 0.4784 0.3399; neighbours 1 P at 1.53 Å, 1 Pt at 2.03 Å
O ×2 at 0.9539 0.2947 0.1175; neighbours 1 P at 1.47 Å, 3 K at 2.81–3.19 Å
O ×2 at 0.4407 0.9038 0.8072; neighbours 1 P at 1.46 Å, 2 K at 2.55–3.06 Å
Volume 302.5 Å³ per formula unit, formation energy -1.990 eV/atom

Pt7Zn12
Space group Pbam (No. 55), 38 atoms in the conventional cell
Cell: a = 6.932 Å, b = 28.799 Å, c = 2.773 Å
Zn ×4 at 0.8780 0.5713 0.0000; neighbours 6 Pt at 2.62–2.73 Å, 5 Zn at 2.66–2.77 Å
Zn ×4 at 0.8620 0.7161 0.0000; neighbours 5 Zn at 2.61–2.77 Å, 6 Pt at 2.62–2.65 Å
Zn ×4 at 0.8166 0.9915 0.0000; neighbours 5 Zn at 2.59–2.77 Å, 6 Pt at 2.61–2.77 Å
Zn ×4 at 0.6279 0.6434 0.0000; neighbours 5 Zn at 2.65–2.86 Å, 6 Pt at 2.66–2.88 Å
Zn ×4 at 0.7450 0.3987 0.0000; neighbours 4 Pt at 2.61 Å, 6 Zn at 2.71–2.86 Å
Zn ×4 at 0.7685 0.3015 0.0000; neighbours 5 Zn at 2.61–2.80 Å, 6 Pt at 2.63–3.04 Å
Pt ×4 at 0.5397 0.5671 0.5000; neighbours 10 Zn at 2.61–2.77 Å, 2 Pt at 2.77 Å
Pt ×4 at 0.5414 0.7195 0.5000; neighbours 10 Zn at 2.62–3.04 Å, 2 Pt at 2.77 Å
Pt ×4 at 0.4916 0.8557 0.5000; neighbours 10 Zn at 2.61–2.88 Å, 2 Pt at 2.77 Å
Pt ×2 at 0.5000 0.0000 0.5000; neighbours 8 Zn at 2.61 Å, 2 Pt at 2.77 Å
Volume 276.8 Å³ per formula unit, formation energy -0.527 eV/atom

Cd2SnO4
Space group Fd-3m (No. 227), 56 atoms in the conventional cell, origin choice 2
Cell: a = 9.127 Å
Cd ×16 at 0.5000 0.7500 0.7500; neighbours 6 O at 2.29 Å
Sn ×8 at 0.3750 0.8750 0.3750; neighbours 4 O at 1.96 Å
O ×32 at 0.7508 0.9992 0.9992; neighbours 1 Sn at 1.96 Å, 3 Cd at 2.29 Å
Volume 95.0 Å³ per formula unit, formation energy -1.525 eV/atom
Same arrangement of atoms: MgEr2S4, CuRh2O4, CuTi2S4, MgPr2S4

NaClO4
Space group Cmcm (No. 63), 24 atoms in the conventional cell
Cell: a = 6.991 Å, b = 6.346 Å, c = 6.997 Å
Na ×4 at 0.5000 0.6587 0.2500; neighbours 8 O at 2.36–2.62 Å, 4 Cl at 3.16–3.50 Å
Cl ×4 at 0.5000 0.1611 0.2500; neighbours 4 O at 1.44 Å, 4 Na at 3.16–3.50 Å
O ×8 at 0.1668 0.4718 0.7500; neighbours 1 Cl at 1.44 Å, 2 Na at 2.47–2.62 Å
O ×8 at 0.5000 0.2946 0.0842; neighbours 1 Cl at 1.44 Å, 2 Na at 2.36–2.59 Å
Volume 77.6 Å³ per formula unit, formation energy -0.694 eV/atom

Hf2OsCu
Space group Fm-3m (No. 225), 16 atoms in the conventional cell
Cell: a = 6.467 Å
Hf ×8 at 0.7500 0.7500 0.7500; neighbours 4 Os at 2.80 Å, 4 Cu at 2.80 Å, 6 Hf at 3.23 Å
Cu ×4 at 0.0000 0.0000 0.0000; neighbours 8 Hf at 2.80 Å, 6 Os at 3.23 Å
Os ×4 at 0.5000 0.5000 0.5000; neighbours 8 Hf at 2.80 Å, 6 Cu at 3.23 Å
Volume 67.6 Å³ per formula unit, formation energy -0.422 eV/atom
Same arrangement of atoms: MgRh2Sn, MgScAg2, Tb2IrPd, PdCuAl2